Na2H5PO6 polymorphs (computed, ±7 meV/atom)

1) Pbca, 140.0 Å³ per formula unit, energy above the lowest 0 meV/atom; a = 6.516 Å, b = 16.767 Å, c = 10.254 Å
   Na: 5 to 6 O at 2.30–2.54 Å
   P: 4 O at 1.51–1.61 Å
   H: 1 O at 0.97–1.00 Å
   O: 0 to 1 P at 1.51–1.61 Å, 1 to 2 Na at 2.30–2.54 Å, 0 to 2 H at 0.97–1.00 Å
2) Pbca, 148.5 Å³ per formula unit, energy above the lowest 27 meV/atom; a = 6.756 Å, b = 15.072 Å, c = 11.670 Å
   Na: 5 to 6 O at 2.20–3.04 Å
   P: 4 O at 1.52–1.60 Å
   H: 1 O at 0.97–0.99 Å
   O: 0 to 1 P at 1.52–1.60 Å, 1 to 3 Na at 2.20–3.04 Å, 0 to 2 H at 0.97–0.99 Å

Na2HP3O9 polymorphs (±2 kcal/mol)

1) P-1, 175.7 Å³ per formula unit, energy above the lowest 0.0 kcal/mol; a = 6.716 Å, b = 7.017 Å, c = 7.647 Å, α = 87.2 °, β = 77.5 °, γ = 89.2 °
   Na: 6 O at 2.25–2.48 Å
   P: 4 O at 1.47–1.64 Å
   H: 1 O at 1.03 Å
   O: 1 to 2 P at 1.47–1.64 Å, 0 to 3 Na at 2.25–2.48 Å, 0 to 1 H at 1.03 Å
2) P-1, 183.7 Å³ per formula unit, energy above the lowest 0.8 kcal/mol; a = 7.113 Å, b = 7.697 Å, c = 7.730 Å, α = 86.4 °, β = 63.1 °, γ = 77.0 °
   Na: 6 O at 2.30–2.51 Å
   P: 4 O at 1.47–1.64 Å
   H: 1 O at 1.04 Å
   O: 1 to 2 P at 1.47–1.64 Å, 0 to 3 Na at 2.30–2.51 Å, 0 to 1 H at 1.04 Å

Na2LiAlH6 polymorphs (±6 kJ/mol)

a) Fm-3m, 95.7 Å³ per formula unit, relative energy 5.2 kJ/mol; a = 7.262 Å
   Na (0.250, 0.250, 0.750): 12 H at 2.57 Å
   Li (0.000, 0.500, 0.000): 6 H at 1.90 Å
   Al (0.500, 0.000, 0.500): 6 H at 1.73 Å
   H (0.000, 0.500, 0.262): 1 Al at 1.73 Å, 1 Li at 1.90 Å, 4 Na at 2.57 Å
b) P2_1/c, 96.0 Å³ per formula unit, relative energy 0.0 kJ/mol; a = 5.127 Å, b = 5.150 Å, c = 8.901 Å, β = 125.2 °
   Na (0.747, 0.980, 0.250): 12 H at 2.29–2.96 Å
   Li (0.500, 0.000, 0.500): 6 H at 1.94 Å
   Al (0.000, 0.000, 0.000): 6 H at 1.74 Å
   H (0.233, 0.768, 0.530): 1 Al at 1.74 Å, 1 Li at 1.95 Å, 4 Na at 2.30–2.96 Å
   H (0.703, 0.795, 0.970): 1 Al at 1.74 Å, 1 Li at 1.95 Å, 4 Na at 2.30–2.95 Å
   H (0.822, 0.990, 0.764): 1 Al at 1.74 Å, 1 Li at 1.94 Å, 4 Na at 2.29–2.85 Å

Na2LiAlTi3P6O24 polymorphs (±6 kcal/mol)

1) P1, 437.2 Å³ per formula unit, energy above the lowest 0.0 kcal/mol
   Na: 6 O at 2.31–2.86 Å
   Li: 4 O at 1.95–2.15 Å
   Ti: 6 O at 1.85–2.05 Å
   Al: 6 O at 1.83–1.99 Å
   P: 4 O at 1.50–1.54 Å
   O: 1 P at 1.50–1.54 Å, 0 to 1 Al at 1.83–1.99 Å, 0 to 1 Li at 1.95–2.15 Å, 0 to 1 Na at 2.31–2.86 Å, 0 to 1 Ti at 1.85–2.05 Å

2) P1, 437.7 Å³ per formula unit, energy above the lowest 2.5 kcal/mol
   Na: 6 O at 2.31–2.74 Å
   Li: 5 O at 1.97–2.43 Å
   Ti: 6 O at 1.84–2.06 Å
   Al: 6 O at 1.86–1.91 Å
   P: 4 O at 1.50–1.55 Å
   O: 1 P at 1.50–1.55 Å, 0 to 1 Ti at 1.84–2.06 Å, 0 to 1 Li at 1.97–2.43 Å, 0 to 1 Na at 2.31–2.74 Å, 0 to 1 Al at 1.86–1.91 Å